## Relaxed crystal structure (calculated, ±0.05 eV per atom)

### TbFe2
Space group P6_3/mmc (No. 194), 12 atoms in the conventional cell
Cell: a = 5.182 Å, c = 8.452 Å
Tb ×4 at 0.3333 0.6667 0.4376; neighbours 12 Fe at 3.04 Å, 4 Tb at 3.17 Å
Fe ×2 at 0.0000 0.0000 0.5000; neighbours 6 Fe at 2.58 Å, 6 Tb at 3.04 Å
Fe ×6 at 0.8354 0.1646 0.2500; neighbours 6 Fe at 2.56–2.62 Å, 6 Tb at 3.04 Å
Volume 49.1 Å³ per formula unit, formation energy −0.12 eV per formula unit

---

## Relaxed crystal structures (±0.03 eV per atom)

CaPrSb2O6
Space group P1 (No. 1), 10 atoms in the conventional cell
Cell: a = 3.472 Å, b = 6.413 Å, c = 6.525 Å, α = 92.96 °, β = 90.52 °, γ = 102.26 °
Ca ×1 at 0.5765 0.4845 0.5458; neighbours 7 O at 2.29–2.78 Å
Pr ×1 at 0.4335 0.0713 0.8875; neighbours 8 O at 2.35–2.62 Å
Sb ×1 at 0.1310 0.5731 0.0353; neighbours 4 O at 2.05–2.24 Å
Sb ×1 at 0.9225 0.9417 0.4168; neighbours 5 O at 1.95–2.29 Å
O ×1 at 0.5736 0.4243 0.1215; neighbours 2 Sb at 2.06 Å, 1 Pr at 2.62 Å, 1 Ca at 2.78 Å
O ×1 at 0.4341 0.1202 0.4980; neighbours 2 Sb at 1.95–2.29 Å, 1 Ca at 2.29 Å, 1 Pr at 2.58 Å
O ×1 at 0.0346 0.3546 0.7898; neighbours 1 Sb at 2.05 Å, 2 Ca at 2.51–2.53 Å, 2 Pr at 2.57–2.61 Å
O ×1 at 0.1514 0.6697 0.3700; neighbours 2 Sb at 2.08–2.24 Å, 2 Ca at 2.40–2.43 Å
O ×1 at 0.9182 0.0174 0.1228; neighbours 1 Sb at 2.00 Å, 2 Pr at 2.35 Å
O ×1 at 0.8245 0.8431 0.7126; neighbours 1 Sb at 2.07 Å, 2 Pr at 2.45–2.53 Å, 1 Ca at 2.47 Å
Volume 141.8 Å³ per formula unit, formation energy -23.31 eV per formula unit

CaLaFeTaO6
Space group Pc (No. 7), 20 atoms in the conventional cell
Cell: a = 5.558 Å, b = 5.720 Å, c = 9.534 Å, β = 125.05 °
Ca ×2 at 0.2339 0.1937 0.7478; neighbours 8 O at 2.35–2.78 Å
La ×2 at 0.7642 0.6968 0.7523; neighbours 10 O at 2.39–3.36 Å
Ta ×2 at 0.5012 0.2445 0.5013; neighbours 6 O at 1.97–2.00 Å
Fe ×2 at 0.9996 0.2510 0.9993; neighbours 6 O at 2.07–2.16 Å
O ×2 at 0.6466 0.7263 0.2449; neighbours 1 Ta at 1.98 Å, 1 Fe at 2.07 Å, 1 Ca at 2.35 Å, 2 La at 2.50–3.36 Å
O ×2 at 0.8370 0.5618 0.0482; neighbours 1 Ta at 1.99 Å, 1 Fe at 2.16 Å, 1 Ca at 2.37 Å, 2 La at 2.65–2.72 Å
O ×2 at 0.2632 0.5349 0.4498; neighbours 1 Ta at 2.00 Å, 1 Fe at 2.16 Å, 1 Ca at 2.41 Å, 2 La at 2.65–2.78 Å
O ×2 at 0.3450 0.2194 0.2548; neighbours 1 Ta at 1.99 Å, 1 Fe at 2.07 Å, 2 La at 2.39–3.25 Å, 1 Ca at 2.43 Å
O ×2 at 0.1671 0.0528 0.4528; neighbours 1 Ta at 1.97 Å, 1 Fe at 2.13 Å, 1 La at 2.41 Å, 2 Ca at 2.60–2.74 Å
O ×2 at 0.7423 0.0367 0.0487; neighbours 1 Ta at 1.97 Å, 1 Fe at 2.13 Å, 1 La at 2.42 Å, 2 Ca at 2.62–2.78 Å
Volume 124.1 Å³ per formula unit, formation energy -31.05 eV per formula unit

Li3MnVP3O12
Space group P1 (No. 1), 80 atoms in the conventional cell
Cell: a = 9.590 Å, b = 9.642 Å, c = 9.727 Å, α = 84.39 °, β = 87.22 °, γ = 87.73 °
Li: neighbours 3 to 5 O at 1.82–2.47 Å
Mn: neighbours 6 O at 1.85–2.44 Å
V: neighbours 6 O at 1.88–2.09 Å, 0 to 1 V at 2.88 Å
P: neighbours 4 O at 1.50–1.59 Å
O: neighbours 1 P at 1.50–1.59 Å, 0 to 2 Mn at 1.85–2.44 Å, 0 to 3 Li at 1.82–2.47 Å, 0 to 2 V at 1.88–2.09 Å
Volume 223.4 Å³ per formula unit, formation energy -50.58 eV per formula unit

ZnTi4O9
Space group P4/n (No. 85), 28 atoms in the conventional cell, origin choice 2
Cell: a = 8.337 Å, c = 4.709 Å
Ti ×8 at 0.8414 0.0336 0.6423; neighbours 5 O at 1.69–2.07 Å
Zn ×2 at 0.7500 0.7500 0.1161; neighbours 4 O at 2.11 Å
O ×2 at 0.7500 0.2500 0.5000; neighbours 4 Ti at 2.07 Å
O ×8 at 0.4834 0.1829 0.0136; neighbours 1 Ti at 1.69 Å, 1 Zn at 2.11 Å
O ×8 at 0.8556 0.5431 0.4833; neighbours 3 Ti at 1.91–2.01 Å
Volume 163.6 Å³ per formula unit, formation energy -40.52 eV per formula unit
Same arrangement of atoms: ZnCr4O9